# Crystal structure (computed, machine-learned potential, ±0.03 eV per atom)

NaCu3O4
Space group Cm (No. 8), 16 atoms in the conventional cell
Cell: a = 10.551 Å, b = 5.374 Å, c = 3.450 Å, β = 94.12 °
Na ×2 at 0.0044 0.0000 0.4917; neighbours 8 O at 2.34–2.94 Å
Cu ×2 at 0.2606 0.5000 0.9727; neighbours 4 O at 1.89 Å
Cu ×2 at 0.2461 0.0000 0.0285; neighbours 4 O at 1.83 Å
Cu ×2 at 0.0067 0.5000 0.0187; neighbours 4 O at 1.91–1.93 Å
O ×4 at 0.3733 0.2319 0.0901; neighbours 3 Cu at 1.83–1.91 Å, 2 Na at 2.37–2.94 Å
O ×4 at 0.1318 0.7473 0.9128; neighbours 3 Cu at 1.84–1.93 Å, 2 Na at 2.34–2.83 Å
Volume 97.6 Å³ per formula unit, formation energy -7.12 eV per formula unit